# Relaxed crystal structures (computed, ±1.5 kcal/mol per atom)

TlGdSe2
Space group R-3m (No. 166), 12 atoms in the conventional cell
Cell: a = 4.162 Å, c = 22.962 Å
Gd ×3 at 0.0000 0.0000 0.5000
Tl ×3 at 0.6667 0.3333 0.3333
Se ×6 at 0.3333 0.6667 0.4304
Volume 114.8 Å³ per formula unit, formation energy -141 kcal/mol
Same arrangement of atoms: LiAgF2, KEuO2, RbDyS2, RbTbSe2

---

EuGa2S4
Space group Fddd (No. 70), 224 atoms in the conventional cell, origin choice 2
Cell: a = 12.160 Å, b = 20.336 Å, c = 20.598 Å
Eu ×16 at 0.8750 0.8750 0.1232
Eu ×8 at 0.3750 0.8750 0.3750
Eu ×8 at 0.3750 0.8750 0.8750
Ga ×32 at 0.1262 0.7621 0.9995
Ga ×32 at 0.6644 0.8041 0.0002
S ×32 at 0.2651 0.9205 0.0010
S ×32 at 0.0010 1.0000 0.9163
S ×32 at 0.0032 0.4058 0.2510
S ×32 at 0.0012 0.7503 0.1667
Volume 159.2 Å³ per formula unit, formation energy -228 kcal/mol

---

AcHg3
Space group P6_3/mmc (No. 194), 8 atoms in the conventional cell
Cell: a = 6.987 Å, c = 5.005 Å
Ac ×2 at 0.3333 0.6667 0.7500
Hg ×6 at 0.1532 0.3065 0.2500
Volume 105.8 Å³ per formula unit, formation energy -49 kcal/mol
Same arrangement of atoms: LaAu3, YAl3, NdHg3, ErAl3

---

Ba3Nb2P4O18
Space group P-1 (No. 2), 27 atoms in the conventional cell
Cell: a = 4.871 Å, b = 9.006 Å, c = 9.462 Å, α = 88.52 °, β = 78.83 °, γ = 78.72 °
Ba ×2 at 0.0374 0.7187 0.0907
Ba ×1 at 0.5000 0.5000 0.5000
Nb ×2 at 0.7402 0.1094 0.2707
P ×2 at 0.8089 0.6316 0.7838
P ×2 at 0.6972 0.1329 0.6391
O ×2 at 0.5676 0.9908 0.6351
O ×2 at 0.0086 0.4954 0.3140
O ×2 at 0.7343 0.0605 0.0946
O ×2 at 0.2398 0.8075 0.5134
O ×2 at 0.9603 0.7673 0.7921
O ×2 at 0.9818 0.0779 0.6938
O ×2 at 0.4589 0.3077 0.2831
O ×2 at 0.2748 0.4181 0.0627
O ×2 at 0.4849 0.7451 0.2581
Volume 399.3 Å³ per formula unit, formation energy -1871 kcal/mol